# Crystal structures of LiMg14Mn (calculated, machine-learned potential, ±7 meV/atom)

1) Amm2, 350.9 Å³ per formula unit, relative energy 4 meV/atom
   Li: 10 Mg at 3.05–3.16 Å, 2 Mn at 3.18 Å
   Mg: 8 to 12 Mg at 3.08–3.20 Å, 0 to 2 Li at 3.05–3.16 Å, 0 to 2 Mn at 3.04–3.16 Å
   Mn: 10 Mg at 3.04–3.16 Å, 2 Li at 3.18 Å

2) P-6m2, 350.5 Å³ per formula unit, relative energy 0 meV/atom
   Li: 12 Mg at 3.13–3.16 Å
   Mg: 10 to 12 Mg at 3.10–3.21 Å, 0 to 2 Mn at 3.08–3.16 Å, 0 to 2 Li at 3.13–3.16 Å
   Mn: 12 Mg at 3.08–3.16 Å